Crystal structures (computed, ±1.2 kcal/mol per atom)

### Mg16Al12O
Space group R3m (No. 160), 87 atoms in the conventional cell
Cell: a = 14.663 Å, c = 9.294 Å
Mg ×9 at 0.9238 0.0762 0.5402
Mg ×9 at 0.8912 0.1088 0.1156
Mg ×9 at 0.1371 0.8629 0.5655
Mg ×3 at 0.0000 0.0000 0.8035
Mg ×18 at 0.0216 0.7155 0.3092
Al ×9 at 0.8004 0.1996 0.4029
Al ×9 at 0.0643 0.9357 0.2889
Al ×18 at 0.3344 0.4742 0.5012
O ×3 at 0.0000 0.0000 0.5943
Volume 576.9 Å³ per formula unit, formation energy -92 kcal/mol

### CaSi3C4
Space group R3m (No. 160), 24 atoms in the conventional cell
Cell: a = 3.129 Å, c = 34.371 Å
Ca ×3 at 0.6667 0.3333 0.0763
Si ×3 at 0.6667 0.3333 0.3235
Si ×3 at 0.0000 0.0000 0.2501
Si ×3 at 0.3333 0.6667 0.1768
C ×3 at 0.6667 0.3333 0.2671
C ×3 at 0.0000 0.0000 0.1945
C ×3 at 0.3333 0.6667 0.1225
C ×3 at 0.6667 0.3333 0.0054
Volume 97.1 Å³ per formula unit, formation energy 46 kcal/mol

### DyH9P2O10
Space group P2_1/c (No. 14), 88 atoms in the conventional cell
Cell: a = 6.075 Å, b = 14.644 Å, c = 10.390 Å, β = 110.19 °
Dy ×4 at 0.1688 0.2639 0.4319
P ×4 at 0.9889 0.4089 0.1292
P ×4 at 0.4665 0.5462 0.5855
H ×4 at 0.9981 0.3439 0.6364
H ×4 at 0.3347 0.7744 0.8289
H ×4 at 0.7441 0.4730 0.9579
H ×4 at 0.4921 0.2991 0.1907
H ×4 at 0.8700 0.5764 0.4093
H ×4 at 0.1545 0.9210 0.2044
H ×4 at 0.8927 0.1186 0.2894
H ×4 at 0.3841 0.3411 0.8192
H ×4 at 0.4730 0.3446 0.8902
O ×4 at 0.4417 0.1414 0.8885
O ×4 at 0.9309 0.8237 0.4232
O ×4 at 0.6846 0.0137 0.8386
O ×4 at 0.2651 0.9376 0.4621
O ×4 at 0.5111 0.2555 0.1257
O ×4 at 0.9530 0.6339 0.4415
O ×4 at 0.9302 0.3199 0.7685
O ×4 at 0.0522 0.6226 0.7333
O ×4 at 0.3404 0.9717 0.9210
O ×4 at 0.1561 0.0130 0.6561
Volume 216.9 Å³ per formula unit, formation energy -891 kcal/mol

### Li4Cu3Mn3Te2O16
Space group Cm (No. 8), 56 atoms in the conventional cell
Cell: a = 10.209 Å, b = 5.801 Å, c = 9.639 Å, β = 93.62 °
Li ×2 at 0.3298 0.0000 0.9176
Li ×2 at 0.0042 0.0000 0.9847
Li ×2 at 0.0037 0.0000 0.4777
Li ×2 at 0.1546 0.5000 0.4099
Mn ×2 at 0.1736 0.0000 0.2148
Mn ×4 at 0.0832 0.7455 0.7121
Cu ×4 at 0.4176 0.2463 0.2088
Cu ×2 at 0.3291 0.5000 0.7104
Te ×2 at 0.3325 0.0000 0.4817
Te ×2 at 0.1720 0.5000 0.9851
O ×4 at 0.4192 0.2454 0.5846
O ×2 at 0.4720 0.0000 0.3562
O ×2 at 0.3243 0.0000 0.1190
O ×2 at 0.0106 0.0000 0.2912
O ×2 at 0.0043 0.0000 0.7942
O ×4 at 0.2419 0.2155 0.3523
O ×2 at 0.3402 0.5000 0.0806
O ×2 at 0.1818 0.0000 0.5914
O ×4 at 0.2319 0.7277 0.8534
O ×2 at 0.1577 0.5000 0.6174
O ×4 at 0.1023 0.7479 0.0938
O ×2 at 0.0134 0.5000 0.8658
Volume 284.8 Å³ per formula unit, formation energy -1051 kcal/mol

* * *

Crystal structure (±0.7 kcal/mol per atom)

### Ti2Nb2Si3S3O24
Space group P1 (No. 1), 102 atoms in the conventional cell
Cell: a = 8.635 Å, b = 8.636 Å, c = 21.965 Å, α = 89.59 °, β = 89.82 °, γ = 60.03 °
Ti: neighbours 6 O at 1.75–2.31 Å
Nb: neighbours 6 O at 1.81–2.25 Å
Si: neighbours 4 O at 1.57–1.68 Å
S: neighbours 4 O at 1.43–1.52 Å
O: neighbours 0 to 1 S at 1.43–1.52 Å, 0 to 1 Ti at 1.75–2.31 Å, 0 to 1 Si at 1.57–1.68 Å, 0 to 1 Nb at 1.81–2.25 Å
Volume 472.9 Å³ per formula unit, formation energy -1937 kcal/mol